Relaxed crystal structures (computed, machine-learned potential, ±0.07 eV/atom)

LiVP3O9
Space group R3 (No. 146), 42 atoms in the conventional cell
Cell: a = 10.128 Å, c = 6.881 Å
Li ×3; neighbours 3 O at 1.99 Å
V ×3; neighbours 6 O at 2.09–2.14 Å
P ×9; neighbours 4 O at 1.48–1.60 Å
O ×9; neighbours 2 P at 1.59–1.60 Å
O ×9; neighbours 1 P at 1.49 Å, 1 Li at 1.99 Å, 1 V at 2.14 Å
O ×9; neighbours 1 P at 1.48 Å, 1 V at 2.09 Å
Volume 203.7 Å³ per formula unit, formation energy -2.440 eV/atom

C3Sb2N6
Space group R-3c (No. 167), 66 atoms in the conventional cell
Cell: a = 6.893 Å, c = 27.829 Å
Sb ×12; neighbours 3 N at 2.12 Å
C ×18; neighbours 2 N at 1.22 Å
N ×36; neighbours 1 C at 1.22 Å, 1 Sb at 2.12 Å
Volume 190.9 Å³ per formula unit, formation energy 0.452 eV/atom

Sr9Cu12Pb8Nd3O32
Space group P1 (No. 1), 64 atoms in the conventional cell
Cell: a = 5.427 Å, b = 10.800 Å, c = 16.213 Å, α = 80.89 °, β = 80.37 °, γ = 89.99 °
Sr: neighbours 8 to 9 O at 2.53–2.82 Å
Nd: neighbours 8 O at 2.42–2.48 Å
Cu: neighbours 2 to 5 O at 1.86–2.26 Å
Pb: neighbours 3 to 5 O at 2.12–3.07 Å
O: neighbours 1 to 2 Cu at 1.86–2.26 Å, 0 to 2 Nd at 2.42–2.48 Å, 1 to 4 Sr at 2.53–2.82 Å, 0 to 4 Pb at 2.12–3.07 Å
Volume 924.8 Å³ per formula unit, formation energy -1.897 eV/atom

NaSrNb2
Space group Pm (No. 6), 4 atoms in the conventional cell
Cell: a = 3.533 Å, b = 3.534 Å, c = 8.958 Å, β = 90.16 °
Na ×1; neighbours 5 Nb at 3.35–3.40 Å, 4 Na at 3.53 Å, 4 Sr at 4.06–4.08 Å
Sr ×1; neighbours 5 Nb at 3.45–3.46 Å, 4 Sr at 3.53 Å, 4 Na at 4.06–4.08 Å
Nb ×1; neighbours 8 Nb at 2.71–3.53 Å, 1 Na at 3.35 Å, 4 Sr at 3.46 Å
Nb ×1; neighbours 8 Nb at 2.71–3.53 Å, 4 Na at 3.39 Å, 1 Sr at 3.45 Å
Volume 111.9 Å³ per formula unit, formation energy 0.583 eV/atom

ThIrSi3
Space group I4mm (No. 107), 10 atoms in the conventional cell
Cell: a = 4.255 Å, c = 9.618 Å
Th ×2; neighbours 13 Si at 3.12–3.92 Å, 5 Ir at 3.33–3.35 Å, 4 Th at 4.25 Å
Si ×2; neighbours 1 Ir at 2.36 Å, 4 Si at 2.54 Å, 5 Th at 3.14–3.92 Å
Si ×4; neighbours 2 Ir at 2.38 Å, 2 Si at 2.54 Å, 4 Th at 3.12–3.31 Å
Ir ×2; neighbours 5 Si at 2.36 Å, 5 Th at 3.33–3.35 Å
Volume 87.0 Å³ per formula unit, formation energy -0.826 eV/atom

Li7Mn11O24
Space group C2/m (No. 12), 84 atoms in the conventional cell
Cell: a = 18.799 Å, b = 5.663 Å, c = 8.355 Å, β = 114.62 °
Li ×4; neighbours 4 O at 1.80–2.00 Å
Li ×4; neighbours 4 O at 1.91–1.94 Å
Li ×4; neighbours 4 O at 1.93–1.98 Å
Li ×2; neighbours 6 O at 1.94–2.14 Å
Mn ×4; neighbours 6 O at 1.86–1.94 Å
Mn ×8; neighbours 6 O at 1.84–1.98 Å, 1 Mn at 2.78 Å
Mn ×4; neighbours 6 O at 1.91–2.15 Å
Mn ×4; neighbours 6 O at 1.86–1.94 Å
Mn ×2; neighbours 6 O at 1.93–2.24 Å
O ×8; neighbours 2 Mn at 1.85–1.86 Å, 2 Li at 1.95–2.14 Å
O ×4; neighbours 3 Mn at 1.91 Å, 1 Li at 1.94 Å
O ×8; neighbours 3 Mn at 1.87–2.15 Å, 1 Li at 1.91 Å
O ×4; neighbours 3 Mn at 1.86–1.96 Å, 1 Li at 1.91 Å
O ×4; neighbours 1 Li at 1.80 Å, 3 Mn at 1.91–1.94 Å
O ×4; neighbours 3 Mn at 1.94–1.96 Å, 1 Li at 1.98 Å
O ×8; neighbours 3 Mn at 1.93–1.98 Å, 1 Li at 1.98 Å
O ×4; neighbours 3 Mn at 1.91–2.24 Å, 2 Li at 1.94–2.00 Å
O ×4; neighbours 2 Mn at 1.84 Å, 1 Li at 1.93 Å
Volume 404.2 Å³ per formula unit, formation energy -2.049 eV/atom